# Relaxed crystal structures (calculated, ±6 kJ/mol per atom)

TbB2C
Space group P4_2/mbc (No. 135), 32 atoms in the conventional cell
Cell: a = 6.777 Å, c = 7.474 Å
Tb ×8 at 0.3097 0.8097 0.7500; neighbours 4 C at 2.60 Å, 10 B at 2.64–2.78 Å, 7 Tb at 3.48–3.74 Å
B ×8 at 0.1524 0.0347 0.0000; neighbours 2 C at 1.62 Å, 1 B at 1.74 Å, 4 Tb at 2.64 Å
B ×8 at 0.0972 0.5946 0.0000; neighbours 1 C at 1.59 Å, 2 B at 1.74–1.84 Å, 6 Tb at 2.76–2.78 Å
C ×8 at 0.1770 0.0410 0.5000; neighbours 3 B at 1.59–1.63 Å, 4 Tb at 2.60 Å
Volume 42.9 Å³ per formula unit, formation energy -233 kJ/mol

ThBC
Space group P4_122 (No. 91), 24 atoms in the conventional cell
Cell: a = 3.739 Å, c = 25.244 Å
Th ×8 at 0.7993 0.7031 0.5705; neighbours 5 C at 2.48–2.68 Å, 6 B at 2.83–3.03 Å, 10 Th at 3.74–4.20 Å
B ×8 at 0.6660 0.7956 0.0219; neighbours 1 C at 1.51 Å, 1 B at 1.66 Å, 6 Th at 2.83–3.03 Å
C ×8 at 0.8007 0.7053 0.6687; neighbours 1 B at 1.51 Å, 5 Th at 2.48–2.68 Å
Volume 44.1 Å³ per formula unit, formation energy -171 kJ/mol

Tm4B3C4
Space group P-1 (No. 2), 11 atoms in the conventional cell
Cell: a = 3.432 Å, b = 3.508 Å, c = 11.788 Å, α = 92.50 °, β = 96.85 °, γ = 90.09 °
Tm ×2 at 0.8115 0.0218 0.6499; neighbours 5 C at 2.46–2.66 Å, 6 B at 2.77–2.83 Å, 10 Tm at 3.43–3.90 Å
Tm ×2 at 0.3992 0.5504 0.8592; neighbours 5 C at 2.23–2.48 Å, 4 B at 2.73–3.20 Å, 11 Tm at 3.34–4.57 Å
B ×1 at 0.0000 0.0000 0.0000; neighbours 2 C at 1.47 Å, 8 Tm at 2.73–3.20 Å
B ×2 at 0.2658 0.5061 0.5403; neighbours 1 C at 1.50 Å, 2 B at 1.95 Å, 6 Tm at 2.77–2.83 Å
C ×2 at 0.9049 0.0560 0.8773; neighbours 1 B at 1.47 Å, 5 Tm at 2.45–2.66 Å
C ×2 at 0.3190 0.5251 0.6686; neighbours 1 B at 1.50 Å, 5 Tm at 2.23–2.47 Å
Volume 140.8 Å³ per formula unit, formation energy -668 kJ/mol

# Relaxed crystal structures (±0.05 eV per atom)

### TmB2C
Space group P4_2/mbc (No. 135), 32 atoms in the conventional cell
Cell: a = 6.730 Å, c = 7.218 Å
Tm ×8 at 0.3089 0.8089 0.7500; neighbours 4 C at 2.54 Å, 10 B at 2.58–2.73 Å, 7 Tm at 3.46–3.64 Å
B ×8 at 0.1534 0.0343 0.0000; neighbours 2 C at 1.61 Å, 1 B at 1.73 Å, 4 Tm at 2.58–2.60 Å
B ×8 at 0.0970 0.5932 0.0000; neighbours 1 C at 1.59 Å, 2 B at 1.73–1.81 Å, 6 Tm at 2.71–2.73 Å
C ×8 at 0.1774 0.0405 0.5000; neighbours 3 B at 1.59–1.62 Å, 4 Tm at 2.54 Å
Volume 40.9 Å³ per formula unit, formation energy -2.55 eV per formula unit
Same arrangement of atoms: LuB2C, DyB2C, HoB2C, YB2C

### TmB2C2
Space group P4/mbm (No. 127), 10 atoms in the conventional cell
Cell: a = 5.309 Å, c = 3.446 Å
Tm ×2 at 0.0000 0.0000 0.0000; neighbours 8 C at 2.63 Å, 8 B at 2.69 Å, 6 Tm at 3.45–3.75 Å
B ×4 at 0.1366 0.6366 0.5000; neighbours 3 C at 1.51–1.59 Å, 4 Tm at 2.69 Å
C ×4 at 0.1623 0.3377 0.5000; neighbours 3 B at 1.51–1.59 Å, 4 Tm at 2.63 Å
Volume 48.6 Å³ per formula unit, formation energy -2.66 eV per formula unit
Same arrangement of atoms: SmB2C2, GdB2C2, ErB2C2, YB2C2

### Y10B7C10
Space group C2/c (No. 15), 216 atoms in the conventional cell
Cell: a = 11.348 Å, b = 11.337 Å, c = 23.707 Å, β = 97.73 °
Y ×8 at 0.7023 0.4587 0.5789; neighbours 5 C at 2.50–2.58 Å, 6 B at 2.77–3.17 Å, 10 Y at 3.47–4.32 Å
Y ×8 at 0.1354 0.7665 0.6841; neighbours 5 C at 2.29–2.60 Å, 3 B at 2.58–3.32 Å, 11 Y at 3.37–4.67 Å
Y ×8 at 0.8973 0.2591 0.9199; neighbours 5 C at 2.53–2.65 Å, 6 B at 2.70–3.08 Å, 10 Y at 3.48–4.34 Å
Y ×8 at 0.3019 0.6571 0.5803; neighbours 5 C at 2.51–2.64 Å, 6 B at 2.78–3.11 Å, 10 Y at 3.52–4.37 Å
Y ×8 at 0.9256 0.3652 0.6838; neighbours 5 C at 2.30–2.61 Å, 3 B at 2.59–3.34 Å, 11 Y at 3.36–4.68 Å
Y ×8 at 0.7646 0.4609 0.8012; neighbours 6 C at 2.54–2.72 Å, 4 B at 3.26–3.28 Å, 12 Y at 3.65–3.78 Å
Y ×8 at 0.9952 0.5590 0.9202; neighbours 5 C at 2.52–2.65 Å, 6 B at 2.76–3.18 Å, 10 Y at 3.51–4.34 Å
Y ×8 at 0.0367 0.9435 0.1836; neighbours 5 C at 2.30–2.61 Å, 3 B at 2.59–3.33 Å, 11 Y at 3.36–4.68 Å
Y ×8 at 0.0981 0.8588 0.9201; neighbours 5 C at 2.52–2.66 Å, 6 B at 2.70–3.09 Å, 10 Y at 3.52–4.32 Å
Y ×8 at 0.1730 0.6550 0.8172; neighbours 5 C at 2.31–2.61 Å, 3 B at 2.60–3.34 Å, 11 Y at 3.37–4.71 Å
B ×8 at 0.8465 0.2102 0.7498; neighbours 2 C at 1.46 Å, 8 Y at 2.59–3.34 Å
B ×8 at 0.2090 0.6492 0.9774; neighbours 1 C at 1.46 Å, 1 B at 1.66 Å, 6 Y at 2.80–3.05 Å
B ×8 at 0.9899 0.0496 0.5245; neighbours 1 C at 1.45 Å, 1 B at 1.66 Å, 6 Y at 2.77–3.09 Å
B ×8 at 0.0891 0.7499 0.5249; neighbours 1 C at 1.45 Å, 1 B at 1.64 Å, 6 Y at 2.76–3.11 Å
B ×8 at 0.8929 0.3458 0.5250; neighbours 1 C at 1.44 Å, 1 B at 1.64 Å, 6 Y at 2.74–3.10 Å
B ×4 at 0.0000 0.5584 0.7500; neighbours 2 C at 1.46 Å, 8 Y at 2.60–3.32 Å
B ×4 at 0.0000 0.8642 0.7500; neighbours 2 C at 1.46 Å, 8 Y at 2.58–3.34 Å
B ×8 at 0.1922 0.4453 0.5294; neighbours 1 C at 1.45 Å, 1 B at 1.66 Å, 6 Y at 2.70–3.18 Å
C ×8 at 0.0337 0.5626 0.6927; neighbours 1 B at 1.46 Å, 5 Y at 2.55–2.65 Å
C ×8 at 0.1035 0.7595 0.5865; neighbours 1 B at 1.45 Å, 5 Y at 2.29–2.55 Å
C ×8 at 0.8676 0.2605 0.8069; neighbours 1 B at 1.46 Å, 5 Y at 2.55–2.65 Å
C ×8 at 0.0663 0.8591 0.8071; neighbours 1 B at 1.46 Å, 5 Y at 2.55–2.66 Å
C ×8 at 0.3351 0.6610 0.6925; neighbours 1 B at 1.46 Å, 5 Y at 2.55–2.64 Å
C ×8 at 0.9051 0.3604 0.5859; neighbours 1 B at 1.44 Å, 5 Y at 2.30–2.58 Å
C ×8 at 0.0021 0.9390 0.0860; neighbours 1 B at 1.45 Å, 5 Y at 2.30–2.58 Å
C ×8 at 0.7318 0.4613 0.6853; neighbours 6 Y at 2.45–2.72 Å
C ×8 at 0.7947 0.4594 0.9092; neighbours 1 B at 1.45 Å, 5 Y at 2.52–2.55 Å
C ×8 at 0.1951 0.6600 0.9157; neighbours 1 B at 1.46 Å, 5 Y at 2.31–2.56 Å
Volume 377.8 Å³ per formula unit, formation energy -15.51 eV per formula unit

### YB2C2
Space group P4/mbm (No. 127), 10 atoms in the conventional cell
Cell: a = 5.325 Å, c = 3.535 Å
Y ×2 at 0.5000 0.5000 0.0000; neighbours 8 C at 2.67 Å, 8 B at 2.72 Å, 6 Y at 3.54–3.77 Å
B ×4 at 0.8632 0.3632 0.5000; neighbours 3 C at 1.51–1.60 Å, 4 Y at 2.72 Å
C ×4 at 0.6620 0.1620 0.5000; neighbours 3 B at 1.51–1.60 Å, 4 Y at 2.67 Å
Volume 50.1 Å³ per formula unit, formation energy -2.73 eV per formula unit
Same arrangement of atoms: TmB2C2, TbB2C2, LuB2C2, ErB2C2

### YB2C2
Space group P4_2/mmc (No. 131), 10 atoms in the conventional cell
Cell: a = 3.779 Å, c = 7.134 Å
Y ×2 at 0.5000 0.5000 0.7500; neighbours 8 C at 2.69 Å, 8 B at 2.72 Å, 6 Y at 3.57–3.78 Å
B ×4 at 0.7146 0.0000 0.0000; neighbours 2 C at 1.60 Å, 1 B at 1.62 Å, 4 Y at 2.72 Å
C ×4 at 0.0000 0.6877 0.0000; neighbours 1 C at 1.42 Å, 2 B at 1.60 Å, 4 Y at 2.69 Å
Volume 50.9 Å³ per formula unit, formation energy -1.89 eV per formula unit
Same arrangement of atoms: NdB2C2, PrB2C2, GdB2C2, CeB2C2

### Y2B3C2
Space group Cmmm (No. 65), 14 atoms in the conventional cell
Cell: a = 3.379 Å, b = 13.684 Å, c = 3.606 Å
Y ×4 at 0.5000 0.8643 0.5000; neighbours 4 C at 2.51 Å, 10 B at 2.70–3.09 Å, 7 Y at 3.38–3.71 Å
B ×4 at 0.5000 0.7176 0.0000; neighbours 1 C at 1.54 Å, 2 B at 1.91 Å, 6 Y at 2.70–2.71 Å
B ×2 at 0.0000 0.0000 0.0000; neighbours 2 C at 1.44 Å, 8 Y at 3.09 Å
C ×4 at 0.5000 0.6049 0.0000; neighbours 2 B at 1.44–1.54 Å, 4 Y at 2.51 Å
Volume 83.4 Å³ per formula unit, formation energy -4.22 eV per formula unit

### CaB4
Space group P4/mbm (No. 127), 20 atoms in the conventional cell
Cell: a = 7.141 Å, c = 4.081 Å
Ca ×4 at 0.6863 0.1863 0.5000; neighbours 18 B at 2.74–3.08 Å, 7 Ca at 3.68–4.08 Å
B ×4 at 0.5000 0.5000 0.2939; neighbours 5 B at 1.68–1.75 Å, 4 Ca at 2.74 Å
B ×8 at 0.5355 0.6750 0.0000; neighbours 5 B at 1.75–1.80 Å, 4 Ca at 2.77–2.85 Å
B ×4 at 0.0848 0.5848 0.0000; neighbours 3 B at 1.71–1.75 Å, 6 Ca at 2.90–3.08 Å
Volume 52.0 Å³ per formula unit, formation energy -2.07 eV per formula unit

### CaB6
Space group Pm-3m (No. 221), 7 atoms in the conventional cell
Cell: a = 4.132 Å
Ca ×1 at 0.5000 0.5000 0.5000; neighbours 24 B at 3.04 Å, 6 Ca at 4.13 Å
B ×6 at 0.7020 0.0000 0.0000; neighbours 5 B at 1.67–1.74 Å, 4 Ca at 3.04 Å
Volume 70.6 Å³ per formula unit, formation energy -3.01 eV per formula unit
Same arrangement of atoms: GdB6, YB6, ThB6, TbB6